## Crystal structures of Sr6CaCu6Y2Ga3O21 (calculated, from a machine-learned potential, ±7 meV/atom)

A) Ima2, 495.9 Å³ per formula unit, energy above the lowest 0 meV/atom; a = 22.824 Å, b = 5.428 Å, c = 16.008 Å
   Sr: 9 O at 2.44–3.07 Å
   Ca: 8 O at 2.41–2.48 Å
   Y: 8 O at 2.35–2.41 Å
   Ga: 4 O at 1.83–1.89 Å
   Cu: 5 O at 1.90–2.36 Å
   O: 0 to 2 Cu at 1.90–2.36 Å, 0 to 2 Y at 2.35–2.41 Å, 0 to 1 Ca at 2.41–2.48 Å, 2 to 4 Sr at 2.44–3.07 Å, 0 to 2 Ga at 1.83–1.89 Å

B) Cc, 495.8 Å³ per formula unit, energy above the lowest 0 meV/atom; a = 23.433 Å, b = 5.429 Å, c = 16.011 Å, β = 103.2 °
   Sr: 9 O at 2.44–3.09 Å
   Ca: 8 O at 2.41–2.48 Å
   Y: 8 O at 2.34–2.41 Å
   Ga: 4 O at 1.83–1.89 Å
   Cu: 5 O at 1.90–2.37 Å
   O: 0 to 2 Cu at 1.90–2.37 Å, 0 to 2 Y at 2.34–2.41 Å, 0 to 1 Ca at 2.41–2.48 Å, 2 to 4 Sr at 2.44–3.09 Å, 0 to 2 Ga at 1.83–1.89 Å

* * *

## Crystal structures of Mg14YGa

a) P-6m2, 366.4 Å³ per formula unit, relative energy 22 meV/atom; a = 6.437 Å, c = 10.210 Å
   Y: 12 Mg at 3.22 Å
   Mg: 10 to 12 Mg at 3.10–3.34 Å, 0 to 2 Y at 3.22 Å, 0 to 2 Ga at 3.06–3.22 Å
   Ga: 12 Mg at 3.06–3.22 Å
b) Amm2, 363.4 Å³ per formula unit, relative energy 0 meV/atom; a = 10.270 Å, b = 6.257 Å, c = 11.312 Å
   Y: 2 Ga at 3.13 Å, 10 Mg at 3.18–3.25 Å
   Mg: 8 to 12 Mg at 3.05–3.30 Å, 0 to 1 Ga at 3.04–3.15 Å, 0 to 2 Y at 3.18–3.25 Å
   Ga: 8 Mg at 3.04–3.15 Å, 2 Y at 3.13 Å

* * *

## Crystal structures of YNi3Ga2 (±0.9 kcal/mol)

1) P6/mmm, 88.8 Å³ per formula unit, energy above the lowest 0.0 kcal/mol; a = 8.919 Å, c = 3.868 Å
   Y (0.000, 0.000, 0.000): 6 Ni at 2.78 Å, 12 Ga at 3.42 Å, 2 Y at 3.87 Å
   Y (0.333, 0.667, 0.500): 6 Ga at 3.05 Å, 12 Ni at 3.06–3.22 Å, 2 Y at 3.87 Å
   Ga (0.317, 0.317, 0.500): 6 Ni at 2.42–2.53 Å, 2 Ga at 2.83 Å, 4 Y at 3.05–3.42 Å
   Ni (0.180, 0.360, 0.000): 4 Ga at 2.42 Å, 4 Ni at 2.48–2.78 Å, 3 Y at 2.78–3.06 Å
   Ni (0.500, 0.000, 0.000): 4 Ni at 2.48 Å, 4 Ga at 2.53 Å, 4 Y at 3.22 Å

2) P-6m2, 90.1 Å³ per formula unit, energy above the lowest 17.2 kcal/mol; a = 8.975 Å, c = 3.872 Å
   Y (0.000, 0.000, 0.000): 12 Ni at 3.00–3.17 Å, 6 Ga at 3.14 Å, 2 Y at 3.87 Å
   Y (0.333, 0.667, 0.000): 12 Ga at 3.02–3.33 Å, 6 Ni at 3.20 Å, 2 Y at 3.87 Å
   Y (0.667, 0.333, 0.500): 3 Ga at 2.87 Å, 15 Ni at 2.89–3.27 Å, 2 Y at 3.87 Å
   Ga (0.035, 0.518, 0.500): 6 Ni at 2.42–2.88 Å, 2 Ga at 2.54 Å, 3 Y at 2.87–3.02 Å
   Ga (0.683, 0.841, 0.500): 6 Ni at 2.39–2.68 Å, 2 Ga at 2.54 Å, 4 Y at 3.14–3.33 Å
   Ni (0.669, 0.041, 0.000): 4 Ni at 2.41–2.67 Å, 4 Ga at 2.42–2.68 Å, 4 Y at 3.17–3.27 Å
   Ni (0.295, 0.148, 0.500): 4 Ga at 2.39–2.88 Å, 4 Ni at 2.41 Å, 3 Y at 2.89–3.00 Å

* * *

## Crystal structures of YGaN2 (±3 kJ/mol)

1) Pbca, 51.4 Å³ per formula unit, relative energy 6.1 kJ/mol
   Y: 6 N at 2.28–2.61 Å
   Y: 6 N at 2.29–2.63 Å
   Ga: 4 N at 1.98–2.01 Å
   Ga: 4 N at 1.98–2.01 Å
   N: 2 Ga at 1.98–2.01 Å, 3 Y at 2.28–2.61 Å
   N: 2 Ga at 1.98–2.00 Å, 3 Y at 2.29–2.57 Å
   N: 2 Ga at 1.98–2.01 Å, 3 Y at 2.29–2.61 Å
   N: 2 Ga at 1.98–2.01 Å, 3 Y at 2.29–2.63 Å

2) P2_1/c, 54.5 Å³ per formula unit, relative energy 0.0 kJ/mol
   Y: 6 N at 2.28–2.72 Å
   Ga: 4 N at 1.93–2.06 Å
   N: 2 Ga at 1.93–2.06 Å, 3 Y at 2.30–2.60 Å
   N: 2 Ga at 1.94 Å, 3 Y at 2.28–2.72 Å